## Crystal structure (calculated, ±0.03 eV/atom)

Li3NbV3O8
Space group R-3m (No. 166), 45 atoms in the conventional cell
Cell: a = 5.901 Å, c = 14.713 Å
Li ×9 at 0.8333 0.1667 0.1667; neighbours 6 O at 2.14–2.17 Å
Nb ×3 at 0.6667 0.3333 0.3333; neighbours 6 O at 1.99 Å
V ×9 at 0.5000 0.5000 0.0000; neighbours 6 O at 2.03–2.06 Å
O ×6 at 0.6667 0.3333 0.0756; neighbours 3 V at 2.03 Å, 3 Li at 2.17 Å
O ×18 at 0.1610 0.8390 0.0757; neighbours 1 Nb at 1.99 Å, 2 V at 2.06 Å, 2 Li at 2.14 Å
Volume 147.9 Å³ per formula unit, formation energy -2.495 eV/atom

* * *

## Crystal structures (±0.7 kcal/mol per atom)

LiNbVO4
Space group P1 (No. 1), 28 atoms in the conventional cell
Cell: a = 5.993 Å, b = 6.001 Å, c = 10.377 Å, α = 73.58 °, β = 73.28 °, γ = 60.13 °
Li ×1 at 0.0548 0.0770 0.8083; neighbours 4 O at 1.89–1.99 Å
Li ×1 at 0.5640 0.5620 0.3112; neighbours 4 O at 1.98–2.01 Å
Li ×1 at 0.4314 0.4374 0.6914; neighbours 4 O at 1.97–2.03 Å
Li ×1 at 0.9476 0.9290 0.1864; neighbours 4 O at 1.97–2.00 Å
Nb ×1 at 0.9848 0.5086 0.5068; neighbours 6 O at 1.95–2.09 Å
Nb ×1 at 0.5129 0.9841 0.9867; neighbours 6 O at 1.99–2.21 Å, 1 Nb at 2.65 Å, 1 V at 2.89 Å
Nb ×1 at 0.2691 0.2377 0.2443; neighbours 6 O at 1.94–2.11 Å
Nb ×1 at 0.7322 0.7666 0.7640; neighbours 6 O at 1.98–2.21 Å, 1 Nb at 2.65 Å
V ×1 at 0.0033 0.4990 0.0008; neighbours 6 O at 2.01–2.06 Å
V ×1 at 0.9985 0.0004 0.4994; neighbours 6 O at 2.01–2.07 Å
V ×1 at 0.4990 0.0006 0.4990; neighbours 6 O at 2.07 Å
V ×1 at 0.5015 0.5029 0.9997; neighbours 6 O at 2.06–2.09 Å, 1 Nb at 2.89 Å
O ×1 at 0.1181 0.1439 0.6055; neighbours 1 Nb at 1.98 Å, 1 Li at 1.99 Å, 2 V at 2.02–2.07 Å
O ×1 at 0.6336 0.6403 0.1089; neighbours 1 Li at 1.98 Å, 1 Nb at 1.99 Å, 2 V at 2.03–2.07 Å
O ×1 at 0.3495 0.9073 0.3753; neighbours 1 Nb at 1.98 Å, 1 Li at 2.01 Å, 2 V at 2.02–2.08 Å
O ×1 at 0.8639 0.4122 0.8751; neighbours 1 Li at 1.97 Å, 1 Nb at 1.98 Å, 2 V at 2.03–2.07 Å
O ×1 at 0.1407 0.5857 0.1259; neighbours 1 Li at 1.98 Å, 1 Nb at 1.99 Å, 2 V at 2.01–2.08 Å
O ×1 at 0.6500 0.0898 0.6239; neighbours 1 Nb at 2.00 Å, 2 V at 2.01–2.08 Å, 1 Li at 2.03 Å
O ×1 at 0.3719 0.3547 0.8955; neighbours 1 Nb at 1.99 Å, 1 Li at 2.00 Å, 2 V at 2.02–2.07 Å
O ×1 at 0.8793 0.8602 0.3909; neighbours 1 Nb at 1.99 Å, 1 Li at 2.00 Å, 2 V at 2.02–2.08 Å
O ×1 at 0.3479 0.3672 0.3779; neighbours 1 Li at 2.01 Å, 2 Nb at 2.02–2.09 Å, 1 V at 2.08 Å
O ×1 at 0.8861 0.8603 0.8801; neighbours 1 Li at 1.90 Å, 2 Nb at 2.04 Å, 1 V at 2.05 Å
O ×1 at 0.9073 0.3639 0.3786; neighbours 1 Li at 2.01 Å, 2 Nb at 2.04–2.11 Å, 1 V at 2.07 Å
O ×1 at 0.3678 0.8640 0.8787; neighbours 1 Li at 1.89 Å, 2 Nb at 2.04 Å, 1 V at 2.06 Å
O ×1 at 0.1389 0.1397 0.1242; neighbours 1 Li at 1.97 Å, 2 Nb at 1.98–2.18 Å, 1 V at 2.06 Å
O ×1 at 0.6381 0.6333 0.6203; neighbours 2 Nb at 1.95–2.19 Å, 1 Li at 1.97 Å, 1 V at 2.08 Å
O ×1 at 0.6052 0.1375 0.1241; neighbours 2 Nb at 1.94–2.21 Å, 1 Li at 1.99 Å, 1 V at 2.09 Å
O ×1 at 0.1027 0.6348 0.6171; neighbours 2 Nb at 1.97–2.21 Å, 1 Li at 1.98 Å, 1 V at 2.06 Å
Volume 76.4 Å³ per formula unit, formation energy -417 kcal/mol

---

Li6Nb3V3O16
Space group P1 (No. 1), 28 atoms in the conventional cell
Cell: a = 5.944 Å, b = 5.963 Å, c = 9.824 Å, α = 89.91 °, β = 89.54 °, γ = 60.50 °
Li ×1 at 0.3336 0.3845 0.4983; neighbours 5 O at 2.00–2.32 Å
Li ×1 at 0.3074 0.3369 0.1019; neighbours 4 O at 1.94–2.07 Å
Li ×1 at 0.0251 0.9684 0.0024; neighbours 4 O at 1.78–1.97 Å
Li ×1 at 0.9409 0.0056 0.5097; neighbours 4 O at 1.79–2.12 Å
Li ×1 at 0.6940 0.6910 0.9964; neighbours 5 O at 1.96–2.34 Å
Li ×1 at 0.6856 0.6410 0.6115; neighbours 4 O at 1.96–2.12 Å
Nb ×1 at 0.2081 0.1647 0.7582; neighbours 6 O at 1.81–2.26 Å
Nb ×1 at 0.7755 0.3560 0.2699; neighbours 6 O at 1.82–2.25 Å
Nb ×1 at 0.3142 0.8868 0.3032; neighbours 6 O at 1.83–2.25 Å
V ×1 at 0.8338 0.8246 0.2830; neighbours 6 O at 1.94–2.10 Å
V ×1 at 0.7007 0.1730 0.8008; neighbours 6 O at 1.72–2.21 Å
V ×1 at 0.2071 0.6618 0.7963; neighbours 6 O at 1.73–2.16 Å
O ×1 at 0.6702 0.1629 0.3876; neighbours 2 Li at 1.86–2.07 Å, 1 Nb at 1.94 Å, 1 V at 2.03 Å
O ×1 at 0.5072 0.4623 0.6811; neighbours 2 V at 1.93 Å, 2 Li at 1.96–2.24 Å
O ×1 at 0.3499 0.3176 0.8919; neighbours 1 Nb at 2.01 Å, 2 V at 2.02 Å, 1 Li at 2.07 Å
O ×1 at 0.0244 0.9888 0.6859; neighbours 1 Li at 1.79 Å, 1 Nb at 1.99 Å, 2 V at 2.02 Å
O ×1 at 0.9967 0.0148 0.1815; neighbours 1 Li at 1.78 Å, 2 Nb at 1.99–2.05 Å, 1 V at 2.07 Å
O ×1 at 0.1393 0.7126 0.3936; neighbours 2 Li at 1.92–2.00 Å, 1 V at 1.94 Å, 1 Nb at 2.00 Å
O ×1 at 0.5187 0.0034 0.6716; neighbours 1 Nb at 1.81 Å, 1 Li at 1.97 Å, 1 V at 2.21 Å
O ×1 at 0.0485 0.4764 0.6707; neighbours 1 Nb at 1.83 Å, 2 Li at 1.97–2.25 Å, 1 V at 2.16 Å
O ×1 at 0.8701 0.8330 0.8863; neighbours 2 Li at 1.88–1.96 Å, 2 V at 1.95 Å
O ×1 at 0.1255 0.1803 0.4038; neighbours 2 Nb at 1.83–2.25 Å, 2 Li at 2.12–2.32 Å
O ×1 at 0.9559 0.5129 0.1734; neighbours 2 Li at 1.94–2.23 Å, 1 V at 1.95 Å, 1 Nb at 1.97 Å
O ×1 at 0.4976 0.9811 0.1760; neighbours 1 Nb at 1.91 Å, 2 Li at 1.99–2.34 Å, 1 V at 2.04 Å
O ×1 at 0.6469 0.6646 0.3970; neighbours 2 Nb at 1.99–2.03 Å, 1 V at 2.10 Å, 1 Li at 2.12 Å
O ×1 at 0.8603 0.2904 0.8965; neighbours 1 V at 1.72 Å, 2 Li at 1.97–2.31 Å, 1 Nb at 2.26 Å
O ×1 at 0.4782 0.5303 0.1728; neighbours 2 Nb at 1.82–2.25 Å, 1 Li at 2.00 Å
O ×1 at 0.3310 0.8204 0.8911; neighbours 1 V at 1.73 Å, 2 Li at 1.92–2.17 Å, 1 Nb at 2.23 Å
Volume 303.0 Å³ per formula unit, formation energy -1650 kcal/mol

---

Li3NbV2O6
Space group P-1 (No. 2), 24 atoms in the conventional cell
Cell: a = 5.821 Å, b = 6.031 Å, c = 6.612 Å, α = 105.03 °, β = 102.69 °, γ = 90.02 °
Li ×2 at 0.7532 0.5004 0.0005; neighbours 6 O at 2.01–2.17 Å
Li ×2 at 0.9134 0.1719 0.6621; neighbours 6 O at 2.07–2.17 Å
Li ×2 at 0.4174 0.1898 0.6578; neighbours 6 O at 2.04–2.31 Å
Nb ×2 at 0.7227 0.0000 0.0003; neighbours 6 O at 2.06–2.16 Å, 1 Nb at 2.59 Å, 2 V at 2.77 Å
V ×2 at 0.9158 0.6593 0.6640; neighbours 6 O at 1.99–2.05 Å, 1 V at 2.85 Å
V ×2 at 0.5803 0.3256 0.3224; neighbours 6 O at 2.04–2.07 Å, 2 Nb at 2.77 Å
O ×2 at 0.6734 0.9051 0.6705; neighbours 3 Li at 2.04–2.28 Å, 2 V at 2.04 Å, 1 Nb at 2.06 Å
O ×2 at 0.1617 0.9043 0.6706; neighbours 2 V at 2.04 Å, 1 Nb at 2.06 Å, 3 Li at 2.07–2.31 Å
O ×2 at 0.8359 0.5693 0.3410; neighbours 3 V at 2.00–2.05 Å, 3 Li at 2.07–2.14 Å
O ×2 at 0.3362 0.5704 0.3473; neighbours 3 V at 1.99–2.05 Å, 3 Li at 2.05–2.17 Å
O ×2 at 0.0026 0.2402 0.0088; neighbours 1 V at 2.04 Å, 3 Li at 2.13–2.16 Å, 2 Nb at 2.16 Å
O ×2 at 0.4980 0.2698 0.9923; neighbours 3 Li at 2.01–2.08 Å, 1 V at 2.07 Å, 2 Nb at 2.09 Å
Volume 109.1 Å³ per formula unit, formation energy -689 kcal/mol